Median bond lengths in relaxed crystals (calculated)

- Hf(IV)–N: neighbours 4, average length, median 2.07 Å, average length, middle 80% 2.05–2.08 Å, crystals 8, example Ba7HfN6
- Re(IV)–N: neighbours 4, average length, median 1.94 Å, average length, middle 80% 1.93–1.98 Å, crystals 4, example Ca7ReN6
- Os(IV)–N: neighbours 4, average length, median 1.94 Å, average length, middle 80% 1.94–1.96 Å, crystals 5, example MgOsN2
- Ir(IV)–N: neighbours 4, average length, median 1.98 Å, average length, middle 80% 1.95–1.99 Å, crystals 10, example Sr4IrN4
- Pt(IV)–N: neighbours 4, average length, median 2.06 Å, average length, middle 80% 2.03–2.13 Å, crystals 4, example Ca7PtN6